# Crystal structures of BaMg6La (computed, machine-learned potential, ±1.2 kcal/mol)

A) P-6m2, 234.8 Å³ per formula unit, energy above the lowest 0.0 kcal/mol
   Ba: 12 Mg at 3.50–3.56 Å, 6 La at 4.90 Å, 2 Ba at 5.34 Å
   La: 12 Mg at 3.41–3.57 Å, 6 Ba at 4.90 Å
   Mg: 6 Mg at 3.21–3.29 Å, 2 Ba at 3.50 Å, 2 La at 3.57 Å
   Mg: 6 Mg at 3.29–3.46 Å, 2 La at 3.41 Å, 2 Ba at 3.56 Å

B) Cmmm, 241.3 Å³ per formula unit, energy above the lowest 9.6 kcal/mol
   Ba: 12 Mg at 3.50–3.59 Å, 2 Ba at 4.91 Å, 4 La at 4.95 Å
   La: 12 Mg at 3.39–3.50 Å, 2 La at 4.91 Å, 4 Ba at 4.95 Å
   Mg: 8 Mg at 3.49 Å, 2 La at 3.50 Å, 2 Ba at 3.50 Å
   Mg: 6 Mg at 3.31–3.49 Å, 2 La at 3.39 Å, 2 Ba at 3.58 Å
   Mg: 6 Mg at 3.31–3.49 Å, 2 La at 3.40 Å, 2 Ba at 3.59 Å

* * *

# Crystal structures of NaBaLaMnO6 (±7 meV/atom)

a) P1, 141.2 Å³ per formula unit, energy above the lowest 0 meV/atom
   Ba: 12 O at 2.71–3.42 Å
   Na: 6 O at 2.40–2.68 Å
   La: 6 O at 2.28–2.41 Å
   Mn: 6 O at 1.73–1.95 Å
   O: 1 Mn at 1.73–1.95 Å, 1 La at 2.28–2.41 Å, 1 Na at 2.40–2.68 Å, 2 Ba at 2.71–3.42 Å

b) P1, 142.3 Å³ per formula unit, energy above the lowest 5 meV/atom
   Ba: 10 to 12 O at 2.63–3.63 Å
   Na: 6 to 8 O at 2.30–3.04 Å
   La: 6 O at 2.26–2.51 Å
   Mn: 6 O at 1.73–2.01 Å
   O: 1 Mn at 1.73–2.01 Å, 1 La at 2.26–2.51 Å, 1 to 2 Ba at 2.63–3.63 Å, 0 to 2 Na at 2.30–3.04 Å

* * *

# Relaxed crystal structures (±0.03 eV/atom)

BaLaMnRuO6
Space group Pc (No. 7), 20 atoms in the conventional cell
Cell: a = 5.664 Å, b = 5.688 Å, c = 9.758 Å, β = 125.29 °
Ba ×2 at 0.2505 0.2407 0.7505
La ×2 at 0.7416 0.7121 0.7513
Mn ×2 at 0.0006 0.7596 0.5019
Ru ×2 at 0.4998 0.7533 0.9998
O ×2 at 0.7812 0.7287 0.2419
O ×2 at 0.7053 0.5019 0.4725
O ×2 at 0.2736 0.5167 0.0244
O ×2 at 0.1781 0.2440 0.2584
O ×2 at 0.3358 0.0261 0.0396
O ×2 at 0.7337 0.0416 0.4598
Volume 128.3 Å³ per formula unit, formation energy -2.445 eV/atom

---

BaLaSmMn3O9
Space group P321 (No. 150), 30 atoms in the conventional cell
Cell: a = 5.506 Å, c = 13.257 Å
Ba ×1 at 0.0000 0.0000 0.0000
Ba ×1 at 0.0000 0.0000 0.5000
La ×2 at 0.3333 0.6667 0.8326
Sm ×2 at 0.3333 0.6667 0.3313
Mn ×2 at 0.0000 0.0000 0.2521
Mn ×2 at 0.3333 0.6667 0.5823
Mn ×2 at 0.6667 0.3333 0.9159
O ×6 at 0.7605 0.1038 0.3289
O ×3 at 0.4796 0.4796 0.0000
O ×6 at 0.6562 0.7769 0.1748
O ×3 at 0.0000 0.4728 0.5000
Volume 174.0 Å³ per formula unit, formation energy -2.826 eV/atom

* * *

# Crystal structures of BaMg14La (±7 meV/atom)

A) Pm, 413.9 Å³ per formula unit, energy above the lowest 0 meV/atom; a = 7.262 Å, b = 7.216 Å, c = 7.899 Å, β = 90.0 °
   Ba: 14 Mg at 3.43–3.97 Å, 4 La at 5.11 Å
   La: 14 Mg at 3.37–3.98 Å, 4 Ba at 5.11 Å
   Mg: 7 to 9 Mg at 3.07–3.52 Å, 0 to 2 La at 3.37–3.98 Å, 0 to 2 Ba at 3.43–3.97 Å

B) P-6m2, 422.4 Å³ per formula unit, energy above the lowest 66 meV/atom; a = 6.830 Å, c = 10.457 Å
   Ba: 12 Mg at 3.40–3.42 Å, 2 La at 5.23 Å
   La: 12 Mg at 3.30–3.42 Å, 2 Ba at 5.23 Å
   Mg: 8 to 12 Mg at 3.17–3.51 Å, 0 to 2 La at 3.30–3.42 Å, 0 to 2 Ba at 3.40–3.42 Å

* * *

# Crystal structures of BaLa3Mn4O12 (±3 kcal/mol)

a) R-3c, 234.8 Å³ per formula unit, relative energy 0.0 kcal/mol
   Ba: 12 O at 2.65–3.00 Å
   La: 12 O at 2.51–3.01 Å
   Mn: 6 O at 1.95 Å
   O: 2 Mn at 1.95 Å, 1 Ba at 2.65–3.00 Å, 3 La at 2.51–3.01 Å

b) Pmm2, 235.1 Å³ per formula unit, relative energy 0.9 kcal/mol
   Ba: 12 O at 2.62–2.94 Å
   La: 12 O at 2.47–3.07 Å
   Mn: 6 O at 1.94–1.97 Å
   O: 2 Mn at 1.94–1.97 Å, 2 to 4 La at 2.47–3.07 Å, 0 to 2 Ba at 2.62–2.94 Å

c) Im-3m, 233.7 Å³ per formula unit, relative energy 2.8 kcal/mol
   Ba: 12 O at 2.81 Å
   La: 12 O at 2.68–2.74 Å
   Mn: 6 O at 1.94 Å
   O: 2 Mn at 1.94 Å, 3 La at 2.68–2.74 Å, 1 Ba at 2.81 Å

d) Amm2, 235.1 Å³ per formula unit, relative energy 0.5 kcal/mol
   Ba: 12 O at 2.68–3.04 Å
   La: 12 O at 2.50–3.04 Å
   Mn: 6 O at 1.94–1.97 Å
   O: 2 Mn at 1.94–1.97 Å, 2 to 4 La at 2.50–3.04 Å, 0 to 2 Ba at 2.68–3.04 Å

* * *

# Crystal structures of BaCo2LaO6 (±6 kJ/mol)

A) F-43m, 115.3 Å³ per formula unit, energy above the lowest 38.2 kJ/mol
   Ba: 12 O at 2.73 Å
   La: 12 O at 2.73 Å
   Co: 6 O at 1.97 Å
   Co: 6 O at 1.89 Å
   O: 2 Co at 1.89–1.97 Å, 2 La at 2.73 Å, 2 Ba at 2.73 Å
B) P4/mmm, 115.2 Å³ per formula unit, energy above the lowest 0.0 kJ/mol
   Ba: 12 O at 2.75–2.82 Å
   La: 12 O at 2.63–2.75 Å
   Co: 6 O at 1.90–1.95 Å
   O: 2 Co at 1.90 Å, 4 Ba at 2.75 Å
   O: 2 Co at 1.95 Å, 2 La at 2.63 Å, 2 Ba at 2.82 Å
   O: 2 Co at 1.91 Å, 4 La at 2.75 Å